# Lowest-energy products of mixtures of solids, 0 K (computed, machine-learned potential)

Ho2O3 + Bi: no products of lower energy found
PbSe + Re: no products of lower energy found
3 SnF2 + 2 RuF3 = 2 Ru + 3 SnF4   -4.33 ± 0.3 eV
3 VF5 + 5 Al = 3 V + 5 AlF3   -31.61 ± 0.5 eV
Eu2S3 + In = 2 EuS + InS   -1.21 ± 0.2 eV
Tm2O3 + PbO: no products of lower energy found
MnBr2 + PbBr2: no products of lower energy found
WO3 + Rh2O3 = Rh2WO6   -0.05 ± 0.15 eV

---

PCl5 + AcCl3: no products of lower energy found
Mn3N2 + 2 Nd → 3 Mn + 2 NdN   -105 ± 14 kcal/mol
SnSe2 + Rh2Se3 → 2 RhSe2 + SnSe   -4 ± 6 kcal/mol

---

3 AsF3 + 2 AuF3 -> 2 Au + 3 AsF5   -115 ± 9 kcal/mol
3 CCl4 + 4 Y -> 3 C + 4 YCl3   -872 ± 9 kcal/mol
Lu2O3 + Np: no products of lower energy found
Eu2O3 + V2O5 -> 2 EuVO4   -63 ± 5 kcal/mol

---

GdN + GaN: no products of lower energy found

3 EuO + 2 Pm ⟶ 3 Eu + Pm2O3
Formation energies (kJ/mol): EuO -596; Pm 0; Eu 0; Pm2O3 -1834.
ΔE = 3×(0) + 1×(-1834) − 3×(-596) − 2×(0) = -46 ± 15 kJ/mol

Rh2O3 + 2 Sm ⟶ 2 Rh + Sm2O3
Formation energies (kJ/mol): Rh2O3 -413.4; Sm 0.0; Rh 0.0; Sm2O3 -1817.8.
ΔE = 2×(0.0) + 1×(-1817.8) − 1×(-413.4) − 2×(0.0) ≈ -1404 ± 13 kJ/mol

RbCl + Hg: no products of lower energy found